Crystal structure (calculated, from a machine-learned potential, ±0.03 eV per atom)

### MgCu3O4
Space group Pm (No. 6), 24 atoms in the conventional cell
Cell: a = 3.181 Å, b = 3.967 Å, c = 18.634 Å, β = 91.45 °
Mg ×1; neighbours 6 O at 2.00–2.17 Å
Mg ×1; neighbours 6 O at 2.00–2.17 Å
Mg ×1; neighbours 6 O at 2.00–2.19 Å
Cu ×1; neighbours 4 O at 1.91–1.98 Å
Cu ×1; neighbours 4 O at 1.92–1.99 Å
Cu ×1; neighbours 5 O at 1.96–2.37 Å
Cu ×1; neighbours 4 O at 1.92–1.99 Å
Cu ×1; neighbours 4 O at 1.93–1.99 Å
Cu ×1; neighbours 4 O at 1.92–1.99 Å
Cu ×1; neighbours 4 O at 1.92–1.99 Å
Cu ×1; neighbours 4 O at 1.92–1.99 Å
Cu ×1; neighbours 5 O at 1.97–2.38 Å
O ×1; neighbours 4 Cu at 1.96–1.99 Å
O ×1; neighbours 3 Cu at 1.94–1.99 Å, 2 Mg at 2.13–2.17 Å
O ×1; neighbours 5 Cu at 1.92–2.38 Å
O ×1; neighbours 3 Cu at 1.94–1.99 Å, 2 Mg at 2.12–2.17 Å
O ×1; neighbours 3 Cu at 1.92–1.99 Å, 2 Mg at 2.12–2.17 Å
O ×1; neighbours 3 Cu at 1.94–1.99 Å, 2 Mg at 2.12–2.17 Å
O ×1; neighbours 3 Cu at 1.94–1.99 Å, 2 Mg at 2.12–2.16 Å
O ×1; neighbours 3 Cu at 1.97–1.99 Å, 2 Mg at 2.12–2.19 Å
O ×1; neighbours 5 Cu at 1.91–2.37 Å
O ×1; neighbours 2 Cu at 1.92 Å, 2 Mg at 2.00 Å
O ×1; neighbours 2 Cu at 1.92 Å, 2 Mg at 2.00 Å
O ×1; neighbours 2 Cu at 1.92 Å, 2 Mg at 2.00 Å
Volume 78.3 Å³ per formula unit, formation energy -10.85 eV per formula unit